## Li2FeTiP3O12 polymorphs (computed, ±12 kJ/mol)

1) Pna2_1, 218.5 Å³ per formula unit, relative energy 4.4 kJ/mol; a = 8.609 Å, b = 8.527 Å, c = 11.904 Å
   Li: 4 O at 1.89–2.00 Å
   Ti: 6 O at 1.85–2.03 Å
   Fe: 6 O at 1.91–2.05 Å
   P: 4 O at 1.50–1.56 Å
   O: 1 P at 1.50–1.56 Å, 0 to 1 Li at 1.89–2.00 Å, 0 to 1 Fe at 1.91–2.05 Å, 0 to 1 Ti at 1.85–2.03 Å
2) P2_1/c, 218.0 Å³ per formula unit, relative energy 0.0 kJ/mol; a = 8.510 Å, b = 8.596 Å, c = 14.614 Å, β = 125.3 °
   Li: 4 O at 1.88–1.97 Å
   Ti: 6 O at 1.85–2.01 Å
   Fe: 6 O at 1.92–2.08 Å
   P: 4 O at 1.50–1.55 Å
   O: 1 P at 1.50–1.55 Å, 0 to 1 Fe at 1.92–2.08 Å, 0 to 1 Ti at 1.85–2.01 Å, 0 to 1 Li at 1.88–1.97 Å


## Li2FeV2O6 polymorphs (±1.7 kcal/mol)

A) P-1, 105.9 Å³ per formula unit, energy above the lowest 0.0 kcal/mol; a = 6.494 Å, b = 6.595 Å, c = 8.286 Å, α = 71.4 °, β = 70.9 °, γ = 82.9 °
   Li: 6 O at 2.05–2.22 Å
   V: 6 O at 1.87–2.03 Å, 0 to 1 V at 2.75 Å
   Fe: 6 O at 1.97–2.08 Å
   O: 1 to 3 V at 1.87–2.03 Å, 0 to 2 Fe at 1.97–2.08 Å, 2 Li at 2.05–2.22 Å
B) Cc, 108.8 Å³ per formula unit, energy above the lowest 3.8 kcal/mol; a = 8.848 Å, b = 4.979 Å, c = 9.890 Å, β = 93.2 °
   Li: 5 O at 1.97–2.36 Å
   V: 6 O at 1.82–2.11 Å, 1 V at 2.84 Å
   Fe: 6 O at 1.96–2.04 Å
   O: 2 V at 1.82–2.11 Å, 1 Fe at 1.96–2.04 Å, 1 to 2 Li at 1.97–2.36 Å


## Li2FeV3O8 polymorphs (±7 meV/atom)

a) Cc, 137.6 Å³ per formula unit, energy above the lowest 21 meV/atom
   Li: 4 O at 1.76–1.97 Å
   V: 6 O at 1.75–2.12 Å, 2 V at 2.78–2.83 Å
   Fe: 6 O at 1.95–2.24 Å
   O: 1 Li at 1.76–1.97 Å, 0 to 1 Fe at 1.95–2.24 Å, 2 to 3 V at 1.75–2.12 Å
b) P-1, 140.8 Å³ per formula unit, energy above the lowest 23 meV/atom
   Li: 4 O at 1.93–1.98 Å
   V: 6 O at 1.87–2.02 Å
   Fe: 6 O at 2.00–2.03 Å
   O: 2 to 3 V at 1.87–2.02 Å, 1 Li at 1.93–1.98 Å, 0 to 1 Fe at 2.00–2.03 Å
c) Cm, 139.3 Å³ per formula unit, energy above the lowest 12 meV/atom
   Li: 4 to 6 O at 1.90–2.09 Å
   V: 6 O at 1.75–2.07 Å, 2 V at 2.79 Å
   Fe: 4 O at 1.88–1.93 Å
   O: 0 to 2 Li at 1.90–2.09 Å, 2 to 3 V at 1.75–2.07 Å, 0 to 1 Fe at 1.88–1.93 Å
d) P2_1, 140.4 Å³ per formula unit, energy above the lowest 0 meV/atom
   Li: 4 to 6 O at 1.92–2.17 Å
   V: 6 O at 1.73–2.10 Å, 2 V at 2.84–2.87 Å
   Fe: 4 O at 1.88–1.91 Å
   O: 2 to 3 V at 1.73–2.10 Å, 0 to 2 Li at 1.92–2.17 Å, 0 to 1 Fe at 1.88–1.91 Å